LiGaO2 polymorphs (calculated, from a machine-learned potential, ±3 kJ/mol)

a) Pna2_1, 42.5 Å³ per formula unit, energy above the lowest 0.0 kJ/mol; a = 5.382 Å, b = 6.331 Å, c = 4.989 Å
   Li (0.582, 0.876, 1.000): 4 O at 1.96–1.98 Å
   Ga (0.583, 0.374, 0.004): 4 O at 1.84 Å
   O (0.070, 0.113, 0.374): 2 Ga at 1.84 Å, 2 Li at 1.96–1.98 Å
   O (0.409, 0.138, 0.895): 2 Ga at 1.84 Å, 2 Li at 1.97 Å
b) P4/mmm, 32.6 Å³ per formula unit, energy above the lowest 80.2 kJ/mol; a = 2.931 Å, c = 3.795 Å
   Li (0.500, 0.500, 0.000): 6 O at 1.90–2.07 Å
   Ga (0.000, 0.000, 0.500): 6 O at 1.90–2.07 Å
   O (0.000, 0.000, 0.000): 2 Ga at 1.90 Å, 4 Li at 2.07 Å
   O (0.500, 0.500, 0.500): 2 Li at 1.90 Å, 4 Ga at 2.07 Å
c) R-3m, 34.7 Å³ per formula unit, energy above the lowest 16.0 kJ/mol; a = 2.897 Å, c = 14.338 Å
   Li (0.333, 0.667, 0.667): 6 O at 2.13 Å
   Ga (0.667, 0.333, 0.833): 6 O at 1.99 Å
   O (0.333, 0.667, 0.908): 3 Ga at 1.99 Å, 3 Li at 2.13 Å

---

LiGaVO4 polymorphs (±1.1 kcal/mol)

A) Cc, 70.7 Å³ per formula unit, relative energy 0.0 kcal/mol
   Li: 4 O at 1.93–2.03 Å
   V: 6 O at 1.74–2.06 Å
   Ga: 6 O at 1.92–2.30 Å
   O: 1 to 2 Ga at 1.92–2.30 Å, 1 Li at 1.93–2.03 Å, 1 to 2 V at 1.74–2.06 Å
B) P1, 70.4 Å³ per formula unit, relative energy 0.5 kcal/mol
   Li: 4 O at 1.93–2.01 Å
   V: 6 O at 1.75–2.12 Å
   Ga: 6 O at 1.91–2.26 Å
   O: 1 to 2 Ga at 1.91–2.26 Å, 1 Li at 1.93–2.01 Å, 1 to 2 V at 1.75–2.12 Å